Crystal structure (calculated, machine-learned potential, ±3 kJ/mol per atom)

### KPO4
Space group C2/c (No. 15), 24 atoms in the conventional cell
Cell: a = 7.680 Å, b = 12.486 Å, c = 5.272 Å, β = 133.18 °
K ×4 at 0.0000 0.3752 0.2500
P ×4 at 0.5000 0.3727 0.2500
O ×8 at 0.3895 0.3111 0.9209
O ×8 at 0.2758 0.5619 0.5914
Volume 92.2 Å³ per formula unit, formation energy -979 kJ/mol

* * *

Crystal structures (±1.2 kcal/mol per atom)

### TlBa2AlTi2O7
Space group Pm (No. 6), 13 atoms in the conventional cell
Cell: a = 3.660 Å, b = 3.720 Å, c = 15.177 Å, β = 96.64 °
Ba ×1 at 0.6058 0.5000 0.1877
Ba ×1 at 0.4284 0.5000 0.8179
Ti ×1 at 0.1881 0.0000 0.3657
Ti ×1 at 0.8358 0.0000 0.6244
Al ×1 at 0.2904 0.5000 0.5258
Tl ×1 at 0.0066 0.0000 0.9816
O ×1 at 0.1354 0.0000 0.2479
O ×1 at 0.7081 0.0000 0.3885
O ×1 at 0.2243 0.5000 0.4119
O ×1 at 0.8093 0.5000 0.5693
O ×1 at 0.5504 0.0000 0.0731
O ×1 at 0.3054 0.0000 0.5616
O ×1 at 0.8934 0.0000 0.7447
Volume 205.3 Å³ per formula unit, formation energy -812 kcal/mol

### K2HI2ClO6
Space group Pca2_1 (No. 29), 48 atoms in the conventional cell
Cell: a = 14.994 Å, b = 6.490 Å, c = 8.486 Å
K ×4 at 0.5169 0.5202 0.2368
K ×4 at 0.2670 0.9391 0.7467
H ×4 at 0.6038 0.7866 0.9727
I ×4 at 0.7823 0.5618 0.0094
I ×4 at 0.4644 0.9987 0.0016
Cl ×4 at 0.3763 0.7238 0.4627
O ×4 at 0.7137 0.7893 0.9916
O ×4 at 0.8859 0.6865 0.0714
O ×4 at 0.8063 0.5133 0.8056
O ×4 at 0.5381 0.7624 0.9622
O ×4 at 0.3703 0.8378 0.0427
O ×4 at 0.4444 0.0570 0.7987
Volume 206.4 Å³ per formula unit, formation energy -290 kcal/mol

### Sr3Al2As4
Space group C2/c (No. 15), 36 atoms in the conventional cell
Cell: a = 13.456 Å, b = 10.427 Å, c = 6.781 Å, β = 90.31 °
Sr ×8 at 0.8780 0.1293 0.4618
Sr ×4 at 0.0000 0.4013 0.7500
Al ×8 at 0.2048 0.6230 0.9186
As ×8 at 0.8840 0.1751 0.9754
As ×8 at 0.1585 0.5826 0.5735
Volume 237.8 Å³ per formula unit, formation energy -238 kcal/mol